Relaxed crystal structures (calculated, ±0.03 eV/atom)

### RbMg30TiO32
Space group Pmmm (No. 47), 64 atoms in the conventional cell
Cell: a = 8.475 Å, b = 8.493 Å, c = 8.497 Å
Rb ×1 at 0.5000 0.0000 0.5000; neighbours 14 O at 2.37–3.68 Å
Mg ×1 at 0.5000 0.5000 0.5000; neighbours 6 O at 1.87–2.24 Å
Mg ×1 at 0.0000 0.0000 0.5000; neighbours 6 O at 1.87–2.17 Å
Mg ×1 at 0.0000 0.5000 0.0000; neighbours 6 O at 2.10–2.13 Å
Mg ×1 at 0.5000 0.5000 0.0000; neighbours 6 O at 2.07–2.14 Å
Mg ×1 at 0.0000 0.0000 0.0000; neighbours 6 O at 2.07–2.15 Å
Mg ×1 at 0.5000 0.0000 0.0000; neighbours 6 O at 1.88–2.18 Å
Mg ×4 at 0.7499 0.2474 0.5000; neighbours 6 O at 2.12–2.15 Å
Mg ×4 at 0.7494 0.2488 0.0000; neighbours 6 O at 2.11–2.13 Å
Mg ×4 at 0.7473 0.5000 0.2456; neighbours 6 O at 2.09–2.17 Å
Mg ×4 at 0.7520 0.0000 0.2462; neighbours 6 O at 2.09–2.17 Å
Mg ×4 at 0.0000 0.2472 0.2479; neighbours 6 O at 2.10–2.15 Å
Mg ×4 at 0.5000 0.2518 0.2465; neighbours 6 O at 2.09–2.17 Å
Ti ×1 at 0.0000 0.5000 0.5000; neighbours 6 O at 2.00–2.12 Å
O ×2 at 0.0000 0.5000 0.2510; neighbours 1 Ti at 2.12 Å, 5 Mg at 2.13 Å
O ×2 at 0.5000 0.5000 0.2458; neighbours 6 Mg at 2.09–2.16 Å
O ×2 at 0.0000 0.0000 0.2445; neighbours 6 Mg at 2.08–2.17 Å
O ×2 at 0.5000 0.0000 0.2212; neighbours 5 Mg at 1.88–2.15 Å, 1 Rb at 2.37 Å
O ×8 at 0.7503 0.2508 0.2508; neighbours 6 Mg at 2.12 Å, 1 Rb at 3.68 Å
O ×2 at 0.7640 0.5000 0.5000; neighbours 1 Ti at 2.00 Å, 5 Mg at 2.15–2.24 Å
O ×2 at 0.7791 0.0000 0.5000; neighbours 5 Mg at 1.87–2.17 Å, 1 Rb at 2.37 Å
O ×2 at 0.7525 0.5000 0.0000; neighbours 6 Mg at 2.09–2.14 Å
O ×2 at 0.7558 0.0000 0.0000; neighbours 6 Mg at 2.07–2.17 Å
O ×2 at 0.0000 0.2558 0.5000; neighbours 1 Ti at 2.07 Å, 5 Mg at 2.12–2.17 Å
O ×2 at 0.5000 0.2799 0.5000; neighbours 5 Mg at 1.87–2.17 Å, 1 Rb at 2.38 Å
O ×2 at 0.0000 0.2527 0.0000; neighbours 6 Mg at 2.10–2.15 Å
O ×2 at 0.5000 0.2563 0.0000; neighbours 6 Mg at 2.07–2.18 Å
Volume 611.6 Å³ per formula unit, formation energy -3.004 eV/atom

### AlBrO
Space group Pca2_1 (No. 29), 12 atoms in the conventional cell
Cell: a = 5.555 Å, b = 8.648 Å, c = 4.953 Å
Al ×4 at 0.0907 0.5907 0.9914; neighbours 3 O at 1.79–1.80 Å, 1 Br at 2.22 Å
Br ×4 at 0.9960 0.8334 0.0909; neighbours 1 Al at 2.22 Å
O ×4 at 0.3711 0.5345 0.1467; neighbours 3 Al at 1.79–1.80 Å
Volume 59.5 Å³ per formula unit, formation energy -2.508 eV/atom